## Crystal structures (calculated, from a machine-learned potential, ±0.05 eV per atom)

SmPO4
Space group P6_222 (No. 180), 18 atoms in the conventional cell
Cell: a = 6.997 Å, c = 6.302 Å
Sm ×3 at 0.5000 0.5000 0.3333; neighbours 8 O at 2.36–2.52 Å
P ×3 at 0.5000 0.5000 0.8333; neighbours 4 O at 1.53 Å
O ×12 at 0.8616 0.3070 0.0170; neighbours 1 P at 1.53 Å, 2 Sm at 2.36–2.52 Å
Volume 89.1 Å³ per formula unit, formation energy -19.98 eV per formula unit

Sr3Ti
Space group I4/mmm (No. 139), 8 atoms in the conventional cell
Cell: a = 5.550 Å, c = 10.990 Å
Sr ×4 at 0.0000 0.5000 0.2500; neighbours 8 Sr at 3.91–3.92 Å, 4 Ti at 3.91 Å
Sr ×2 at 0.5000 0.5000 0.0000; neighbours 8 Sr at 3.91 Å, 4 Ti at 3.92 Å
Ti ×2 at 0.5000 0.5000 0.5000; neighbours 12 Sr at 3.91–3.92 Å
Volume 169.3 Å³ per formula unit, formation energy 2.34 eV per formula unit

Na
Space group I-43m (No. 217), 58 atoms in the conventional cell
Cell: a = 12.955 Å
Na ×2 at 0.0000 0.0000 0.0000; neighbours 16 Na at 4.03 Å
Na ×8 at 0.8200 0.8200 0.8200; neighbours 10 Na at 3.65–4.04 Å
Na ×24 at 0.2826 0.0926 0.0926; neighbours 11 Na at 3.39–4.03 Å
Na ×24 at 0.0447 0.6388 0.6388; neighbours 12 Na at 3.50–3.93 Å
Volume 37.5 Å³ per formula unit, formation energy 0.01 eV per formula unit

ZnCuMo2O7
Space group P-1 (No. 2), 66 atoms in the conventional cell
Cell: a = 8.632 Å, b = 9.433 Å, c = 11.021 Å, α = 102.02 °, β = 92.71 °, γ = 90.79 °
Zn ×2 at 0.5648 0.8506 0.4329; neighbours 5 O at 1.97–2.19 Å
Zn ×2 at 0.0645 0.4979 0.2513; neighbours 6 O at 2.02–2.17 Å
Zn ×2 at 0.5725 0.1980 0.0729; neighbours 5 O at 1.95–2.17 Å
Cu ×2 at 0.0649 0.1996 0.5845; neighbours 5 O at 1.98–2.27 Å
Cu ×2 at 0.5573 0.4767 0.7714; neighbours 4 O at 1.89–2.42 Å
Cu ×2 at 0.9655 0.8261 0.9284; neighbours 2 O at 1.84 Å
Mo ×2 at 0.7459 0.7678 0.6963; neighbours 5 O at 1.73–2.08 Å
Mo ×2 at 0.2408 0.8965 0.6438; neighbours 5 O at 1.73–2.05 Å, 1 Mo at 2.60 Å
Mo ×2 at 0.7527 0.9140 0.1477; neighbours 5 O at 1.77–2.11 Å, 1 Mo at 2.60 Å
Mo ×2 at 0.2380 0.8272 0.2200; neighbours 4 O at 1.77–1.78 Å
Mo ×2 at 0.7488 0.5000 0.0354; neighbours 5 O at 1.74–2.66 Å
Mo ×2 at 0.2673 0.4870 0.5489; neighbours 5 O at 1.74–2.29 Å
O ×2 at 0.2508 0.7844 0.0571; neighbours 2 Mo at 1.77–2.66 Å, 1 Zn at 2.17 Å
O ×2 at 0.2452 0.1166 0.6842; neighbours 2 Mo at 1.93–2.03 Å, 1 Cu at 2.12 Å, 1 Zn at 2.19 Å
O ×2 at 0.2161 0.0173 0.2721; neighbours 2 Mo at 1.78–2.00 Å
O ×2 at 0.0776 0.5535 0.9033; neighbours 1 Mo at 1.74 Å, 1 Zn at 2.02 Å
O ×2 at 0.5852 0.0744 0.4382; neighbours 1 Mo at 1.84 Å, 2 Zn at 1.99–2.10 Å
O ×2 at 0.0863 0.7315 0.2749; neighbours 1 Mo at 1.78 Å, 1 Cu at 2.08 Å, 1 Zn at 2.17 Å
O ×2 at 0.7396 0.6852 0.1000; neighbours 2 Mo at 1.75–2.11 Å
O ×2 at 0.8973 0.5566 0.3754; neighbours 1 Mo at 1.77 Å, 1 Zn at 2.04 Å, 1 Cu at 2.27 Å
O ×2 at 0.2473 0.5151 0.1303; neighbours 1 Mo at 1.80 Å, 1 Cu at 1.95 Å, 1 Zn at 2.14 Å
O ×2 at 0.5688 0.9007 0.0625; neighbours 1 Mo at 1.79 Å, 1 Zn at 1.95 Å
O ×2 at 0.2417 0.4533 0.3748; neighbours 2 Mo at 1.88–2.08 Å, 1 Zn at 2.10 Å
O ×2 at 0.5840 0.4162 0.0891; neighbours 1 Mo at 1.80 Å, 1 Zn at 2.03 Å, 1 Cu at 2.11 Å
O ×2 at 0.0574 0.0887 0.9065; neighbours 1 Mo at 1.77 Å, 1 Cu at 1.85 Å
O ×2 at 0.9374 0.7284 0.7657; neighbours 1 Cu at 1.84 Å, 1 Mo at 1.86 Å, 1 Zn at 2.10 Å
O ×2 at 0.7271 0.3218 0.4140; neighbours 2 Mo at 1.76–2.05 Å
O ×2 at 0.7258 0.7593 0.5219; neighbours 2 Mo at 1.91–2.29 Å, 1 Zn at 1.97 Å, 1 Cu at 2.27 Å
O ×2 at 0.5843 0.2170 0.7125; neighbours 1 Mo at 1.77 Å, 1 Zn at 2.00 Å, 1 Cu at 2.42 Å
O ×2 at 0.9427 0.1203 0.4281; neighbours 1 Mo at 1.73 Å, 1 Cu at 1.98 Å
O ×2 at 0.4423 0.4445 0.6172; neighbours 1 Mo at 1.74 Å, 1 Cu at 1.89 Å
O ×2 at 0.4163 0.2320 0.2177; neighbours 1 Mo at 1.73 Å, 1 Zn at 2.11 Å
O ×2 at 0.7313 0.1282 0.1830; neighbours 2 Mo at 1.97 Å, 1 Zn at 2.00 Å
Volume 146.1 Å³ per formula unit, formation energy -18.71 eV per formula unit

YbOs3
Space group I4/mmm (No. 139), 8 atoms in the conventional cell
Cell: a = 3.980 Å, c = 8.022 Å
Yb ×2 at 0.5000 0.5000 0.5000; neighbours 14 Os at 2.81–4.01 Å, 4 Yb at 3.98 Å
Os ×4 at 0.0000 0.5000 0.2500; neighbours 8 Os at 2.81 Å, 4 Yb at 2.83 Å
Os ×2 at 0.5000 0.5000 0.0000; neighbours 6 Yb at 2.81–4.01 Å, 8 Os at 2.83 Å
Volume 63.5 Å³ per formula unit, formation energy 2.05 eV per formula unit

KCaDySeO6
Space group F-43m (No. 216), 40 atoms in the conventional cell
Cell: a = 7.937 Å
K ×4 at 0.2500 0.7500 0.7500; neighbours 12 O at 2.81 Å
Ca ×4 at 0.7500 0.2500 0.2500; neighbours 12 O at 2.81 Å
Dy ×4 at 0.5000 0.0000 0.5000; neighbours 6 O at 2.19 Å
Se ×4 at 0.5000 0.5000 0.5000; neighbours 6 O at 1.78 Å
O ×24 at 0.5000 0.7244 0.5000; neighbours 1 Se at 1.78 Å, 1 Dy at 2.19 Å, 2 Ca at 2.81 Å, 2 K at 2.81 Å
Volume 125.0 Å³ per formula unit, formation energy -22.86 eV per formula unit